## Crystal structures (calculated, machine-learned potential, ±0.05 eV per atom)

### Rb3Zn
Space group I4/mmm (No. 139), 8 atoms in the conventional cell
Cell: a = 6.256 Å, c = 11.962 Å
Rb ×4; neighbours 8 Rb at 4.33–4.42 Å
Rb ×2; neighbours 8 Rb at 4.33 Å
Zn ×2
Volume 234.1 Å³ per formula unit, formation energy 0.84 eV per formula unit

### MoSi2O6
Space group P-1 (No. 2), 18 atoms in the conventional cell
Cell: a = 5.177 Å, b = 6.416 Å, c = 6.510 Å, α = 82.77 °, β = 78.09 °, γ = 74.53 °
Si ×2; neighbours 4 O at 1.59–1.65 Å
Si ×2; neighbours 4 O at 1.58–1.67 Å
Mo ×2; neighbours 6 O at 1.90–2.17 Å, 1 Mo at 2.50 Å
O ×2; neighbours 2 Si at 1.60 Å
O ×2; neighbours 2 Si at 1.59 Å
O ×2; neighbours 1 Si at 1.62 Å, 1 Mo at 1.90 Å
O ×2; neighbours 1 Si at 1.58 Å, 1 Mo at 1.95 Å
O ×2; neighbours 1 Si at 1.67 Å, 2 Mo at 2.02 Å
O ×2; neighbours 1 Si at 1.65 Å, 2 Mo at 2.09–2.17 Å
Volume 101.7 Å³ per formula unit, formation energy -23.97 eV per formula unit

### Cs2Te13
Space group Pbcm (No. 57), 60 atoms in the conventional cell
Cell: a = 7.290 Å, b = 13.818 Å, c = 22.306 Å
Cs ×4; neighbours 14 Te at 3.69–4.66 Å
Cs ×4; neighbours 14 Te at 3.89–4.70 Å
Te ×8; neighbours 3 Te at 2.77–3.19 Å, 2 Cs at 3.75–4.70 Å
Te ×8; neighbours 2 Te at 2.77–2.89 Å, 3 Cs at 3.81–4.66 Å
Te ×8; neighbours 4 Te at 2.89–3.19 Å, 2 Cs at 3.69–4.70 Å
Te ×8; neighbours 2 Te at 2.76–2.91 Å, 2 Cs at 3.89–4.02 Å
Te ×8; neighbours 2 Te at 2.76–2.80 Å, 2 Cs at 3.92–3.96 Å
Te ×8; neighbours 2 Te at 2.80 Å, 2 Cs at 4.06–4.09 Å
Te ×4; neighbours 2 Te at 2.80 Å, 2 Cs at 3.96–4.33 Å
Volume 561.7 Å³ per formula unit, formation energy -4.58 eV per formula unit

### AlAs2
Space group P1 (No. 1), 24 atoms in the conventional cell
Cell: a = 7.184 Å, b = 9.192 Å, c = 9.334 Å, α = 96.05 °, β = 107.92 °, γ = 111.64 °
Al ×1; neighbours 4 As at 2.48–2.56 Å
Al ×1; neighbours 4 As at 2.42–2.57 Å
Al ×1; neighbours 4 As at 2.49–2.90 Å
Al ×1; neighbours 4 As at 2.42–2.56 Å
Al ×1; neighbours 4 As at 2.46–2.50 Å
Al ×1; neighbours 4 As at 2.41–2.45 Å
Al ×1; neighbours 5 As at 2.53–2.70 Å
Al ×1; neighbours 5 As at 2.48–2.67 Å
As ×1; neighbours 1 As at 2.48 Å, 2 Al at 2.48–2.56 Å
As ×1; neighbours 3 Al at 2.42–2.53 Å, 1 As at 2.43 Å
As ×1; neighbours 1 As at 2.46 Å, 3 Al at 2.50–2.66 Å
As ×1; neighbours 2 As at 2.48–2.50 Å, 2 Al at 2.56–2.67 Å
As ×1; neighbours 2 As at 2.46–2.52 Å, 2 Al at 2.52 Å
As ×1; neighbours 2 Al at 2.46–2.90 Å, 2 As at 2.47 Å
As ×1; neighbours 1 Al at 2.41 Å, 2 As at 2.45–2.50 Å
As ×1; neighbours 2 As at 2.46–2.49 Å, 1 Al at 2.48 Å
As ×1; neighbours 2 Al at 2.49 Å, 1 As at 2.53 Å
As ×1; neighbours 2 Al at 2.42–2.45 Å, 1 As at 2.53 Å
As ×1; neighbours 2 As at 2.43–2.48 Å, 2 Al at 2.48–2.53 Å
As ×1; neighbours 2 Al at 2.45–2.52 Å, 2 As at 2.46–2.48 Å
As ×1; neighbours 3 Al at 2.47–2.56 Å, 1 As at 2.47 Å
As ×1; neighbours 1 As at 2.45 Å, 3 Al at 2.48–2.70 Å
As ×1; neighbours 1 Al at 2.46 Å, 2 As at 2.47–2.49 Å
As ×1; neighbours 3 Al at 2.43–2.65 Å, 1 As at 2.52 Å
Volume 66.0 Å³ per formula unit, formation energy -0.35 eV per formula unit

### MoN2O4
Space group P-1 (No. 2), 28 atoms in the conventional cell
Cell: a = 6.107 Å, b = 7.420 Å, c = 10.234 Å, α = 74.44 °, β = 78.52 °, γ = 81.64 °
Mo ×2; neighbours 6 O at 1.67–2.55 Å
Mo ×2; neighbours 5 O at 1.67–2.31 Å, 1 N at 2.69 Å
N ×2; neighbours 2 O at 1.36–1.40 Å
N ×2; neighbours 2 O at 1.32–1.45 Å
N ×2; neighbours 1 N at 1.10 Å
N ×2; neighbours 1 N at 1.10 Å, 1 Mo at 2.69 Å
O ×2; neighbours 1 Mo at 1.67 Å
O ×2; neighbours 1 Mo at 1.67 Å
O ×2; neighbours 1 N at 1.36 Å, 2 Mo at 2.02–2.55 Å
O ×2; neighbours 1 N at 1.32 Å, 1 Mo at 1.99 Å
O ×2; neighbours 1 Mo at 1.68 Å
O ×2; neighbours 1 Mo at 1.68 Å
O ×2; neighbours 1 N at 1.45 Å, 2 Mo at 1.99–2.31 Å
O ×2; neighbours 1 N at 1.40 Å, 2 Mo at 2.01–2.37 Å
Volume 108.9 Å³ per formula unit, formation energy -4.76 eV per formula unit

### NiSeS
Space group P2_13 (No. 198), 12 atoms in the conventional cell
Cell: a = 5.812 Å
Ni ×4; neighbours 3 S at 2.39 Å, 3 Se at 2.49 Å
Se ×4; neighbours 1 S at 2.23 Å, 3 Ni at 2.49 Å
S ×4; neighbours 1 Se at 2.23 Å, 3 Ni at 2.39 Å
Volume 49.1 Å³ per formula unit, formation energy -1.12 eV per formula unit


## Crystal structures (±1.2 kcal/mol per atom)

### Ba2MgCrMoO6
Space group P1 (No. 1), 11 atoms in the conventional cell
Cell: a = 5.816 Å, b = 5.892 Å, c = 6.542 Å, α = 63.61 °, β = 63.83 °, γ = 60.49 °
Ba ×1 at 0.8109 0.7552 0.6227; neighbours 9 O at 2.63–3.21 Å
Ba ×1 at 0.2268 0.2465 0.2948; neighbours 10 O at 2.70–3.61 Å
Mg ×1 at 0.5711 0.6322 0.2251; neighbours 3 O at 1.90 Å
Cr ×1 at 0.9937 0.0193 0.9926; neighbours 6 O at 1.92–2.20 Å
Mo ×1 at 0.4416 0.3828 0.7326; neighbours 3 O at 1.79–1.86 Å
O ×1 at 0.8136 0.1779 0.7081; neighbours 1 Mo at 1.86 Å, 1 Cr at 2.15 Å, 3 Ba at 2.74–3.19 Å
O ×1 at 0.2440 0.6814 0.8309; neighbours 1 Mo at 1.79 Å, 1 Cr at 2.20 Å, 4 Ba at 2.98–3.61 Å
O ×1 at 0.7311 0.8499 0.2215; neighbours 1 Mg at 1.91 Å, 1 Cr at 1.93 Å, 3 Ba at 2.63–3.28 Å
O ×1 at 0.1968 0.8456 0.2231; neighbours 1 Mg at 1.91 Å, 1 Cr at 1.93 Å, 3 Ba at 2.63–3.27 Å
O ×1 at 0.7918 0.3605 0.0647; neighbours 1 Mg at 1.90 Å, 1 Cr at 1.92 Å, 3 Ba at 2.79–3.23 Å
O ×1 at 0.3035 0.1738 0.7089; neighbours 1 Mo at 1.85 Å, 1 Cr at 2.16 Å, 3 Ba at 2.75–3.21 Å
Volume 167.5 Å³ per formula unit, formation energy -593 kcal/mol

### BeFe2P
Space group Fm-3m (No. 225), 16 atoms in the conventional cell
Cell: a = 5.296 Å
Be ×4 at 0.0000 0.5000 0.5000; neighbours 8 Fe at 2.29 Å
Fe ×8 at 0.2500 0.2500 0.7500; neighbours 4 Be at 2.29 Å, 4 P at 2.29 Å, 6 Fe at 2.65 Å
P ×4 at 0.5000 0.0000 0.0000; neighbours 8 Fe at 2.29 Å
Volume 37.1 Å³ per formula unit, formation energy -32 kcal/mol
Same arrangement of atoms: LiTm2Ir, Sc2MnSi, LiTm2Ga, Er2AgIn

### LiB11
Space group F-43m (No. 216), 48 atoms in the conventional cell
Cell: a = 6.978 Å
Li ×4 at 0.7500 0.7500 0.2500; neighbours 12 B at 2.52 Å
B ×4 at 0.2500 0.2500 0.7500; neighbours 4 B at 1.90 Å
B ×24 at 0.0000 0.5000 0.8219; neighbours 6 B at 1.76–1.84 Å, 2 Li at 2.52 Å
B ×16 at 0.4071 0.0929 0.5929; neighbours 7 B at 1.83–1.90 Å
Volume 84.9 Å³ per formula unit, formation energy 84 kcal/mol